Relaxed crystal structures (calculated, ±0.03 eV/atom)

PN3S2Cl2O2F2
Space group P2_1/c (No. 14), 48 atoms in the conventional cell
Cell: a = 7.645 Å, b = 7.616 Å, c = 13.971 Å, β = 96.07 °
P ×4 at 0.1352 0.8524 0.6230; neighbours 2 N at 1.59 Å, 2 Cl at 1.95 Å
S ×4 at 0.6410 0.0732 0.8517; neighbours 1 O at 1.41 Å, 2 N at 1.53–1.56 Å, 1 F at 1.56 Å
S ×4 at 0.8013 0.3550 0.5310; neighbours 1 O at 1.41 Å, 2 N at 1.53–1.56 Å, 1 F at 1.56 Å
N ×4 at 0.8941 0.2008 0.4879; neighbours 1 S at 1.53 Å, 1 P at 1.59 Å
N ×4 at 0.2473 0.7143 0.6900; neighbours 1 S at 1.53 Å, 1 P at 1.60 Å
N ×4 at 0.7045 0.0152 0.9569; neighbours 2 S at 1.56 Å
Cl ×4 at 0.2483 0.4157 0.1365; neighbours 1 P at 1.97 Å
Cl ×4 at 0.0938 0.1178 0.3289; neighbours 1 P at 1.95 Å
O ×4 at 0.3993 0.4278 0.7090; neighbours 1 S at 1.41 Å
O ×4 at 0.9006 0.0556 0.1066; neighbours 1 S at 1.41 Å
F ×4 at 0.4618 0.3354 0.3624; neighbours 1 S at 1.56 Å
F ×4 at 0.3519 0.7343 0.4224; neighbours 1 S at 1.56 Å
Volume 202.2 Å³ per formula unit, formation energy -0.672 eV/atom

---

PNClF
Space group Cmc2_1 (No. 36), 48 atoms in the conventional cell
Cell: a = 12.427 Å, b = 9.322 Å, c = 7.497 Å
P ×4 at 0.5000 0.3330 0.2327; neighbours 1 F at 1.54 Å, 2 N at 1.57 Å, 1 Cl at 1.98 Å
P ×8 at 0.6104 0.8103 0.9935; neighbours 1 F at 1.53 Å, 2 N at 1.57 Å, 1 Cl at 1.97 Å
N ×8 at 0.3915 0.2957 0.3300; neighbours 2 P at 1.57 Å
N ×4 at 0.5000 0.1357 0.5721; neighbours 2 P at 1.58 Å
Cl ×4 at 0.5000 0.2567 0.9866; neighbours 1 P at 1.98 Å
Cl ×8 at 0.7938 0.5257 0.4429; neighbours 1 P at 1.97 Å
F ×8 at 0.3266 0.7370 0.1442; neighbours 1 P at 1.53 Å
F ×4 at 0.5000 0.5052 0.6932; neighbours 1 P at 1.54 Å
Volume 72.4 Å³ per formula unit, formation energy -1.266 eV/atom

---

SbNClF3
Space group Pbca (No. 61), 48 atoms in the conventional cell
Cell: a = 4.967 Å, b = 8.074 Å, c = 23.488 Å
Sb ×8 at 0.8351 0.1072 0.1749; neighbours 4 F at 1.89–2.25 Å
N ×8 at 0.6811 0.2989 0.4089; neighbours 1 Cl at 1.60 Å
Cl ×8 at 0.2638 0.3783 0.0314; neighbours 1 N at 1.60 Å
F ×8 at 0.6870 0.0850 0.1011; neighbours 1 Sb at 1.89 Å
F ×8 at 0.9948 0.0553 0.2900; neighbours 1 Sb at 1.93 Å
F ×8 at 0.6268 0.3550 0.1734; neighbours 2 Sb at 2.05–2.25 Å
Volume 117.8 Å³ per formula unit, formation energy -1.044 eV/atom